## Crystal structures (calculated, ±1.5 kcal/mol per atom)

### Ba3Th
Space group Pm-3m (No. 221), 4 atoms in the conventional cell
Cell: a = 5.764 Å
Ba ×3 at 0.5000 0.0000 0.0000; neighbours 4 Th at 4.08 Å, 8 Ba at 4.08 Å
Th ×1 at 0.5000 0.5000 0.5000; neighbours 12 Ba at 4.08 Å
Volume 191.5 Å³ per formula unit, formation energy 37 kcal/mol

### Ba3Th
Space group P6_3/mmc (No. 194), 8 atoms in the conventional cell
Cell: a = 8.259 Å, c = 6.495 Å
Ba ×6 at 0.3493 0.1747 0.7500; neighbours 8 Ba at 3.93–4.33 Å, 4 Th at 3.96–4.13 Å
Th ×2 at 0.6667 0.3333 0.2500; neighbours 12 Ba at 3.96–4.13 Å
Volume 191.8 Å³ per formula unit, formation energy 35 kcal/mol

### BaTh3
Space group I4/mmm (No. 139), 8 atoms in the conventional cell
Cell: a = 5.199 Å, c = 10.346 Å
Ba ×2 at 0.5000 0.5000 0.5000; neighbours 14 Th at 3.67–5.17 Å, 4 Ba at 5.20 Å
Th ×4 at 0.5000 0.0000 0.2500; neighbours 8 Th at 3.67 Å, 4 Ba at 3.67 Å
Th ×2 at 0.0000 0.0000 0.5000; neighbours 8 Th at 3.67 Å, 6 Ba at 3.68–5.17 Å
Volume 139.8 Å³ per formula unit, formation energy 29 kcal/mol

### BaTl4
Space group C2/m (No. 12), 20 atoms in the conventional cell
Cell: a = 12.132 Å, b = 5.303 Å, c = 10.221 Å, β = 115.56 °
Ba ×4 at 0.8251 0.0000 0.2870; neighbours 16 Tl at 3.58–4.23 Å, 3 Ba at 4.58–5.30 Å
Tl ×4 at 0.0844 0.5000 0.4334; neighbours 5 Tl at 2.91–3.11 Å, 5 Ba at 3.70–3.89 Å
Tl ×4 at 0.3503 0.5000 0.9504; neighbours 5 Tl at 3.00–3.32 Å, 3 Ba at 3.58–3.60 Å
Tl ×4 at 0.8563 0.0000 0.6596; neighbours 4 Tl at 3.00–3.11 Å, 4 Ba at 3.63–3.66 Å
Tl ×4 at 0.9385 0.5000 0.1061; neighbours 5 Tl at 3.04–3.30 Å, 4 Ba at 3.81–4.23 Å
Volume 148.3 Å³ per formula unit, formation energy -43 kcal/mol

### BaTl3
Space group P6_3/mmc (No. 194), 8 atoms in the conventional cell
Cell: a = 7.425 Å, c = 5.158 Å
Ba ×2 at 0.3333 0.6667 0.7500; neighbours 12 Tl at 3.50–3.72 Å, 8 Ba at 5.00–5.16 Å
Tl ×6 at 0.1489 0.2979 0.2500; neighbours 6 Tl at 3.21–3.32 Å, 4 Ba at 3.50–3.72 Å
Volume 123.1 Å³ per formula unit, formation energy -41 kcal/mol

### Ba3Tm
Space group P6_3/mmc (No. 194), 8 atoms in the conventional cell
Cell: a = 8.631 Å, c = 7.083 Å
Ba ×6 at 0.3376 0.1688 0.7500; neighbours 8 Ba at 4.26–4.37 Å, 4 Tm at 4.31 Å
Tm ×2 at 0.6667 0.3333 0.2500; neighbours 12 Ba at 4.31 Å
Volume 228.5 Å³ per formula unit, formation energy 19 kcal/mol

### Ba3Tm
Space group I4/mmm (No. 139), 8 atoms in the conventional cell
Cell: a = 6.122 Å, c = 12.251 Å
Ba ×4 at 0.0000 0.5000 0.2500; neighbours 8 Ba at 4.33 Å, 4 Tm at 4.33 Å
Ba ×2 at 0.5000 0.5000 0.0000; neighbours 4 Tm at 4.33 Å, 8 Ba at 4.33 Å
Tm ×2 at 0.0000 0.0000 0.0000; neighbours 12 Ba at 4.33 Å
Volume 229.5 Å³ per formula unit, formation energy 19 kcal/mol

### Ba2Y
Space group P4/mmm (No. 123), 6 atoms in the conventional cell
Cell: a = 4.408 Å, c = 15.095 Å
Ba ×2 at 0.0000 0.0000 0.7067; neighbours 4 Y at 3.88 Å, 9 Ba at 4.41–4.43 Å
Ba ×1 at 0.0000 0.0000 0.0000; neighbours 8 Y at 3.77 Å, 6 Ba at 4.41–4.43 Å
Ba ×1 at 0.5000 0.5000 0.5000; neighbours 12 Ba at 4.41 Å
Y ×2 at 0.5000 0.5000 0.1399; neighbours 8 Ba at 3.77–3.88 Å, 5 Y at 4.22–4.41 Å
Volume 146.7 Å³ per formula unit, formation energy 16 kcal/mol